Relaxed crystal structures (computed, machine-learned potential, ±5 kJ/mol per atom)

PrTiO3
Space group Pm-3m (No. 221), 5 atoms in the conventional cell
Cell: a = 3.887 Å
Pr ×1 at 0.5000 0.5000 0.5000; neighbours 12 O at 2.75 Å
Ti ×1 at 0.0000 0.0000 0.0000; neighbours 6 O at 1.94 Å
O ×3 at 0.5000 0.0000 0.0000; neighbours 2 Ti at 1.94 Å, 4 Pr at 2.75 Å
Volume 58.7 Å³ per formula unit, formation energy -1645 kJ/mol

---

Tb
Space group P6_3/mmc (No. 194), 6 atoms in the conventional cell
Cell: a = 3.536 Å, c = 17.204 Å
Tb ×4 at 0.6667 0.3333 0.9163; neighbours 12 Tb at 3.52–3.54 Å
Tb ×2 at 0.0000 0.0000 0.2500; neighbours 12 Tb at 3.52–3.54 Å
Volume 31.0 Å³ per formula unit, formation energy 1 kJ/mol

---

Ca5Co2N4
Space group P4/ncc (No. 130), 44 atoms in the conventional cell, origin choice 2
Cell: a = 8.029 Å, c = 12.124 Å
Ca ×4 at 0.7500 0.7500 0.6480; neighbours 4 N at 2.62 Å
Ca ×16 at 0.9235 0.1332 0.5944; neighbours 4 N at 2.39–2.59 Å
Co ×8 at 0.9084 0.0916 0.2500; neighbours 2 N at 1.81 Å
N ×16 at 0.6386 0.0508 0.6066; neighbours 1 Co at 1.81 Å, 5 Ca at 2.39–2.62 Å
Volume 195.4 Å³ per formula unit, formation energy -760 kJ/mol